Crystal structures (computed, from a machine-learned potential, ±0.03 eV/atom)

Na10Sc4Ta4Si9S3O48
Space group P1 (No. 1), 234 atoms in the conventional cell
Cell: a = 8.900 Å, b = 15.429 Å, c = 22.221 Å, α = 88.63 °, β = 89.93 °, γ = 89.84 °
Na: neighbours 5 to 8 O at 2.20–3.04 Å
Sc: neighbours 6 O at 1.95–2.34 Å
Ta: neighbours 6 O at 1.85–2.28 Å
Si: neighbours 4 O at 1.57–1.70 Å
S: neighbours 4 O at 1.44–1.50 Å
O: neighbours 0 to 1 S at 1.44–1.50 Å, 0 to 1 Sc at 1.95–2.34 Å, 0 to 1 Si at 1.57–1.70 Å, 0 to 3 Na at 2.20–3.04 Å, 0 to 1 Ta at 1.85–2.28 Å
Volume 1016.9 Å³ per formula unit, formation energy -2.829 eV/atom

CsLuMo2O8
Space group P-3m1 (No. 164), 12 atoms in the conventional cell
Cell: a = 5.932 Å, c = 8.002 Å
Cs ×1; neighbours 12 O at 3.19–3.45 Å
Lu ×1; neighbours 6 O at 2.19 Å
Mo ×2; neighbours 4 O at 1.72–1.78 Å
O ×6; neighbours 1 Mo at 1.78 Å, 1 Lu at 2.19 Å, 1 Cs at 3.19 Å
O ×2; neighbours 1 Mo at 1.72 Å, 3 Cs at 3.45 Å
Volume 243.8 Å³ per formula unit, formation energy -2.540 eV/atom

Zn2Al2S5
Space group P6_3/mmc (No. 194), 18 atoms in the conventional cell
Cell: a = 3.638 Å, c = 29.976 Å
Al ×4; neighbours 4 S at 2.15–2.31 Å
Zn ×4; neighbours 6 S at 2.46–2.57 Å
S ×2; neighbours 6 Zn at 2.57 Å
S ×4; neighbours 1 Al at 2.15 Å, 3 Zn at 2.46 Å
S ×4; neighbours 3 Al at 2.31 Å
Volume 171.8 Å³ per formula unit, formation energy -1.076 eV/atom

CaCo2P2O8
Space group C2/c (No. 15), 104 atoms in the conventional cell
Cell: a = 16.321 Å, b = 5.048 Å, c = 17.020 Å, β = 117.35 °
Ca ×8; neighbours 8 O at 2.28–3.08 Å
Co ×8; neighbours 5 O at 1.97–2.13 Å
Co ×4; neighbours 6 O at 2.03–2.35 Å
Co ×4; neighbours 4 O at 1.95–2.01 Å
P ×8; neighbours 4 O at 1.51–1.55 Å
P ×8; neighbours 4 O at 1.54 Å
O ×8; neighbours 1 P at 1.53 Å, 1 Co at 2.03 Å, 1 Ca at 2.35 Å
O ×8; neighbours 1 P at 1.54 Å, 1 Co at 1.97 Å, 1 Ca at 2.33 Å
O ×8; neighbours 1 P at 1.54 Å, 2 Co at 2.13–2.35 Å, 1 Ca at 3.08 Å
O ×8; neighbours 1 P at 1.55 Å, 2 Co at 2.04–2.09 Å, 1 Ca at 2.67 Å
O ×8; neighbours 1 P at 1.54 Å, 1 Co at 1.95 Å, 1 Ca at 2.73 Å
O ×8; neighbours 1 P at 1.54 Å, 1 Co at 2.03 Å, 1 Ca at 2.36 Å
O ×8; neighbours 1 P at 1.54 Å, 2 Co at 2.01–2.06 Å
O ×8; neighbours 1 P at 1.51 Å, 2 Ca at 2.28–2.40 Å
Volume 155.7 Å³ per formula unit, formation energy -2.460 eV/atom